# Crystal structure (calculated, ±3 kJ/mol per atom)

### CsPbBr3
Space group I4/mcm (No. 140), 20 atoms in the conventional cell
Cell: a = 8.068 Å, c = 11.911 Å
Cs ×4 at 0.0000 0.5000 0.2500; neighbours 12 Br at 3.64–4.68 Å
Pb ×4 at 0.0000 0.0000 0.0000; neighbours 6 Br at 2.95–2.98 Å
Br ×4 at 0.0000 0.0000 0.2500; neighbours 2 Pb at 2.98 Å, 4 Cs at 4.03 Å
Br ×8 at 0.6831 0.1831 0.5000; neighbours 2 Pb at 2.95 Å, 4 Cs at 3.64–4.68 Å
Volume 193.9 Å³ per formula unit, formation energy -673 kJ/mol
Same arrangement of atoms: Cr3AsN, SrHfO3, BaPbO3, SrZrO3


### Cd5Si2O10
Space group P2_1/c (No. 14), 34 atoms in the conventional cell
Cell: a = 8.719 Å, b = 4.990 Å, c = 11.106 Å, β = 109.10 °
Cd ×2 at 0.0000 0.5000 0.0000; neighbours 6 O at 2.29–2.34 Å
Cd ×4 at 0.1853 0.5011 0.3306; neighbours 6 O at 2.22–2.43 Å
Cd ×4 at 0.5838 0.9885 0.3791; neighbours 6 O at 2.19–2.37 Å
Si ×4 at 0.2019 0.9309 0.1477; neighbours 4 O at 1.62–1.65 Å
O ×4 at 0.3577 0.8015 0.2595; neighbours 1 Si at 1.64 Å, 3 Cd at 2.19–2.43 Å
O ×4 at 0.2073 0.7063 0.5142; neighbours 1 Si at 1.65 Å, 3 Cd at 2.23–2.37 Å
O ×4 at 0.0421 0.7961 0.1715; neighbours 1 Si at 1.65 Å, 3 Cd at 2.22–2.34 Å
O ×4 at 0.8000 0.7445 0.8537; neighbours 1 Si at 1.62 Å, 3 Cd at 2.31–2.42 Å
O ×4 at 0.3937 0.2357 0.4358; neighbours 3 Cd at 2.24–2.31 Å
Volume 228.3 Å³ per formula unit, formation energy −2959 kJ/mol